## Relaxed crystal structures (computed, machine-learned potential, ±3 kJ/mol per atom)

MgMn6P6O24
Space group P1 (No. 1), 37 atoms in the conventional cell
Cell: a = 7.895 Å, b = 7.927 Å, c = 8.475 Å, α = 106.44 °, β = 103.56 °, γ = 106.37 °
Mg ×1 at 0.1921 0.4450 0.0674; neighbours 7 O at 2.12–2.54 Å
Mn ×1 at 0.6287 0.7828 0.0731; neighbours 5 O at 1.85–2.31 Å
Mn ×1 at 0.1178 0.8676 0.2479; neighbours 5 O at 1.95–2.32 Å
Mn ×1 at 0.8607 0.1089 0.7288; neighbours 5 O at 2.02–2.32 Å
Mn ×1 at 0.7518 0.5860 0.5423; neighbours 5 O at 1.85–2.25 Å
Mn ×1 at 0.1614 0.4937 0.4238; neighbours 5 O at 1.85–2.20 Å
Mn ×1 at 0.5008 0.1615 0.8767; neighbours 5 O at 1.85–2.06 Å
P ×1 at 0.0986 0.8619 0.6148; neighbours 4 O at 1.50–1.57 Å
P ×1 at 0.8637 0.1332 0.1081; neighbours 4 O at 1.52–1.57 Å
P ×1 at 0.8303 0.5180 0.8875; neighbours 4 O at 1.52–1.54 Å
P ×1 at 0.4061 0.2578 0.2481; neighbours 4 O at 1.49–1.57 Å
P ×1 at 0.3000 0.4252 0.7800; neighbours 4 O at 1.51–1.58 Å
P ×1 at 0.5222 0.8130 0.3963; neighbours 4 O at 1.51–1.56 Å
O ×1 at 0.1024 0.9646 0.4906; neighbours 1 P at 1.50 Å, 1 Mn at 2.03 Å
O ×1 at 0.4021 0.2892 0.7513; neighbours 1 P at 1.52 Å, 1 Mn at 1.85 Å
O ×1 at 0.3887 0.5852 0.9697; neighbours 1 P at 1.58 Å, 1 Mn at 1.89 Å, 1 Mg at 2.12 Å
O ×1 at 0.5847 0.3394 0.4108; neighbours 1 P at 1.54 Å, 1 Mn at 1.85 Å
O ×1 at 0.9151 0.3149 0.2635; neighbours 1 P at 1.52 Å, 1 Mn at 1.94 Å
O ×1 at 0.8651 0.5110 0.7174; neighbours 1 P at 1.52 Å, 1 Mn at 1.88 Å
O ×1 at 0.5889 0.9606 0.5782; neighbours 1 P at 1.51 Å, 1 Mn at 2.02 Å
O ×1 at 0.3075 0.0518 0.2057; neighbours 1 P at 1.49 Å, 1 Mn at 1.95 Å
O ×1 at 0.9830 0.1714 0.9961; neighbours 1 P at 1.52 Å, 1 Mn at 2.09 Å, 1 Mg at 2.14 Å
O ×1 at 0.5727 0.9005 0.2656; neighbours 1 P at 1.53 Å, 1 Mn at 1.85 Å
O ×1 at 0.7362 0.3117 0.8713; neighbours 1 P at 1.54 Å, 2 Mn at 1.92–2.32 Å
O ×1 at 0.0150 0.6003 0.0429; neighbours 1 P at 1.54 Å, 1 Mn at 2.11 Å, 1 Mg at 2.12 Å
O ×1 at 0.6163 0.6659 0.3870; neighbours 1 P at 1.54 Å, 1 Mn at 1.86 Å
O ×1 at 0.3046 0.7067 0.3309; neighbours 1 P at 1.56 Å, 2 Mn at 2.20–2.32 Å, 1 Mg at 2.34 Å
O ×1 at 0.7084 0.6347 0.9152; neighbours 1 P at 1.52 Å, 1 Mn at 1.87 Å
O ×1 at 0.1079 0.3249 0.7864; neighbours 1 P at 1.52 Å, 1 Mn at 2.04 Å, 1 Mg at 2.15 Å
O ×1 at 0.2787 0.9334 0.7679; neighbours 1 P at 1.51 Å, 1 Mn at 1.92 Å
O ×1 at 0.4402 0.2981 0.0896; neighbours 1 P at 1.53 Å, 1 Mn at 2.06 Å, 1 Mg at 2.54 Å
O ×1 at 0.6490 0.0439 0.9976; neighbours 1 P at 1.57 Å, 2 Mn at 1.97–2.31 Å
O ×1 at 0.3064 0.5182 0.6471; neighbours 1 P at 1.51 Å, 1 Mn at 1.89 Å
O ×1 at 0.9252 0.8550 0.6764; neighbours 1 P at 1.57 Å, 2 Mn at 1.99–2.16 Å
O ×1 at 0.2721 0.3659 0.2877; neighbours 1 P at 1.57 Å, 1 Mn at 1.85 Å, 1 Mg at 2.15 Å
O ×1 at 0.0336 0.6438 0.5072; neighbours 1 P at 1.57 Å, 2 Mn at 1.86–2.25 Å
O ×1 at 0.8833 0.9686 0.1681; neighbours 1 P at 1.56 Å, 2 Mn at 1.94–2.25 Å
Volume 458.8 Å³ per formula unit, formation energy −8533 kJ/mol

MgMnP2O7
Space group P1 (No. 1), 11 atoms in the conventional cell
Cell: a = 5.026 Å, b = 5.161 Å, c = 5.478 Å, α = 100.74 °, β = 94.59 °, γ = 97.33 °
Mg ×1 at 0.9208 0.6118 0.5595; neighbours 6 O at 2.00–2.29 Å
Mn ×1 at 0.0296 0.9038 0.1229; neighbours 6 O at 2.10–2.45 Å
P ×1 at 0.5851 0.3314 0.2403; neighbours 4 O at 1.48–1.66 Å
P ×1 at 0.4199 0.7103 0.6552; neighbours 4 O at 1.51–1.62 Å
O ×1 at 0.4853 0.4209 0.5217; neighbours 2 P at 1.62–1.66 Å, 1 Mg at 2.26 Å
O ×1 at 0.7202 0.5999 0.1996; neighbours 1 P at 1.53 Å, 1 Mg at 2.13 Å, 1 Mn at 2.19 Å
O ×1 at 0.3503 0.1842 0.0689; neighbours 1 P at 1.48 Å, 1 Mn at 2.10 Å
O ×1 at 0.8186 0.1913 0.3180; neighbours 1 P at 1.53 Å, 1 Mn at 2.11 Å, 1 Mg at 2.29 Å
O ×1 at 0.6988 0.8542 0.7567; neighbours 1 P at 1.51 Å, 1 Mg at 2.01 Å, 1 Mn at 2.45 Å
O ×1 at 0.2163 0.6457 0.8357; neighbours 1 P at 1.53 Å, 1 Mg at 2.00 Å, 1 Mn at 2.21 Å
O ×1 at 0.2551 0.8118 0.4561; neighbours 1 P at 1.53 Å, 1 Mg at 2.03 Å, 1 Mn at 2.23 Å
Volume 137.7 Å³ per formula unit, formation energy −2637 kJ/mol

SrMgMnP2O8
Space group P-1 (No. 2), 26 atoms in the conventional cell
Cell: a = 5.513 Å, b = 6.695 Å, c = 9.354 Å, α = 110.15 °, β = 101.45 °, γ = 97.97 °
Sr ×2 at 0.2522 0.7986 0.0514; neighbours 9 O at 2.46–3.36 Å
Mg ×2 at 0.9971 0.4048 0.6509; neighbours 6 O at 2.00–2.50 Å
Mn ×2 at 0.6341 0.8382 0.5575; neighbours 6 O at 2.04–2.32 Å
P ×2 at 0.3861 0.4198 0.2286; neighbours 4 O at 1.52–1.56 Å
P ×2 at 0.8378 0.0233 0.3007; neighbours 4 O at 1.51–1.57 Å
O ×2 at 0.8273 0.5443 0.8860; neighbours 1 P at 1.53 Å, 1 Mg at 2.50 Å, 2 Sr at 2.53–2.56 Å
O ×2 at 0.6506 0.4759 0.2049; neighbours 1 P at 1.53 Å, 1 Mg at 2.00 Å, 1 Sr at 2.68 Å
O ×2 at 0.6714 0.8127 0.7785; neighbours 1 P at 1.52 Å, 1 Mn at 2.10 Å, 1 Sr at 2.46 Å
O ×2 at 0.9629 0.1169 0.6838; neighbours 1 P at 1.56 Å, 1 Mg at 2.04 Å, 1 Mn at 2.20 Å, 1 Sr at 2.87 Å
O ×2 at 0.0214 0.7370 0.5852; neighbours 1 P at 1.57 Å, 2 Mg at 2.06–2.50 Å, 1 Mn at 2.32 Å
O ×2 at 0.2542 0.0021 0.8689; neighbours 1 P at 1.51 Å, 3 Sr at 2.53–3.36 Å
O ×2 at 0.3688 0.5738 0.3925; neighbours 1 P at 1.56 Å, 1 Mg at 2.01 Å, 1 Mn at 2.04 Å
O ×2 at 0.6133 0.9498 0.3608; neighbours 1 P at 1.55 Å, 2 Mn at 2.16–2.20 Å, 1 Sr at 2.92 Å
Volume 154.8 Å³ per formula unit, formation energy −3663 kJ/mol

MgMn5TiP6O24
Space group P1 (No. 1), 37 atoms in the conventional cell
Cell: a = 8.491 Å, b = 8.532 Å, c = 8.603 Å, α = 60.38 °, β = 61.95 °, γ = 89.35 °
Mg ×1 at 0.7630 0.2472 0.4989; neighbours 6 O at 1.96–2.07 Å
Ti ×1 at 0.3926 0.1325 0.7333; neighbours 6 O at 1.83–2.07 Å
Mn ×1 at 0.9710 0.9657 0.0487; neighbours 5 O at 2.12–2.29 Å
Mn ×1 at 0.9396 0.6547 0.6980; neighbours 6 O at 1.89–2.40 Å
Mn ×1 at 0.5106 0.5091 0.9895; neighbours 6 O at 2.07–2.29 Å
Mn ×1 at 0.5582 0.8502 0.2987; neighbours 6 O at 1.84–2.23 Å
Mn ×1 at 0.1169 0.3727 0.2466; neighbours 6 O at 2.06–2.30 Å
P ×1 at 0.7623 0.9511 0.7951; neighbours 4 O at 1.52–1.58 Å
P ×1 at 0.7441 0.5419 0.5120; neighbours 4 O at 1.52–1.56 Å
P ×1 at 0.7291 0.2408 0.2181; neighbours 4 O at 1.50–1.58 Å
P ×1 at 0.2478 0.7553 0.7819; neighbours 4 O at 1.48–1.60 Å
P ×1 at 0.2621 0.4788 0.4856; neighbours 4 O at 1.51–1.58 Å
P ×1 at 0.2575 0.0387 0.2018; neighbours 4 O at 1.50–1.61 Å
O ×1 at 0.9134 0.4957 0.3890; neighbours 1 P at 1.52 Å, 1 Mg at 1.99 Å, 1 Mn at 2.20 Å
O ×1 at 0.9043 0.2891 0.2139; neighbours 1 P at 1.53 Å, 1 Mg at 1.99 Å, 1 Mn at 2.13 Å
O ×1 at 0.9256 0.1139 0.5854; neighbours 1 P at 1.52 Å, 1 Mg at 1.96 Å, 1 Mn at 2.30 Å
O ×1 at 0.7752 0.9221 0.9771; neighbours 1 P at 1.52 Å, 2 Mn at 2.12–2.23 Å
O ×1 at 0.5864 0.0105 0.7938; neighbours 1 P at 1.58 Å, 1 Mg at 2.05 Å, 1 Ti at 2.07 Å
O ×1 at 0.7473 0.7652 0.8066; neighbours 1 P at 1.54 Å, 2 Mn at 1.96–2.24 Å
O ×1 at 0.7459 0.7352 0.3512; neighbours 1 P at 1.54 Å, 2 Mn at 1.98–2.15 Å
O ×1 at 0.7404 0.5519 0.6860; neighbours 1 P at 1.53 Å, 2 Mn at 1.98–2.24 Å
O ×1 at 0.4042 0.8499 0.5582; neighbours 1 P at 1.48 Å, 1 Mn at 1.99 Å
O ×1 at 0.7081 0.4036 0.0536; neighbours 1 P at 1.50 Å, 2 Mn at 2.07–2.40 Å
O ×1 at 0.2226 0.9089 0.8405; neighbours 1 P at 1.60 Å, 1 Ti at 1.91 Å, 1 Mn at 2.29 Å
O ×1 at 0.4329 0.6079 0.4181; neighbours 1 P at 1.51 Å, 1 Mn at 1.84 Å
O ×1 at 0.5772 0.3724 0.6232; neighbours 1 P at 1.56 Å, 1 Mg at 2.07 Å, 1 Ti at 2.07 Å
O ×1 at 0.7382 0.0764 0.1884; neighbours 1 P at 1.54 Å, 2 Mn at 1.96–2.26 Å
O ×1 at 0.2932 0.6003 0.9323; neighbours 1 P at 1.53 Å, 2 Mn at 2.10–2.17 Å
O ×1 at 0.5688 0.1847 0.4453; neighbours 1 P at 1.58 Å, 1 Ti at 2.00 Å, 1 Mg at 2.05 Å
O ×1 at 0.2930 0.4798 0.2965; neighbours 1 P at 1.52 Å, 2 Mn at 2.07–2.29 Å
O ×1 at 0.2485 0.2735 0.6531; neighbours 1 P at 1.58 Å, 1 Ti at 1.83 Å
O ×1 at 0.3044 0.2316 0.1636; neighbours 1 P at 1.53 Å, 2 Mn at 2.06–2.24 Å
O ×1 at 0.4236 0.9626 0.1742; neighbours 1 P at 1.51 Å, 1 Mn at 1.87 Å
O ×1 at 0.2337 0.0756 0.0130; neighbours 1 P at 1.61 Å, 1 Ti at 1.91 Å, 1 Mn at 2.25 Å
O ×1 at 0.0749 0.9028 0.3997; neighbours 1 P at 1.50 Å, 1 Mn at 2.07 Å
O ×1 at 0.0591 0.6854 0.8239; neighbours 1 P at 1.52 Å, 1 Mn at 1.90 Å
O ×1 at 0.0814 0.5119 0.6057; neighbours 1 P at 1.51 Å, 1 Mn at 1.89 Å
Volume 457.9 Å³ per formula unit, formation energy −8853 kJ/mol

MgMn5TiP6O24
Space group P1 (No. 1), 37 atoms in the conventional cell
Cell: a = 8.548 Å, b = 8.580 Å, c = 8.625 Å, α = 88.54 °, β = 60.31 °, γ = 60.18 °
Mg ×1 at 0.5011 0.2568 0.7570; neighbours 6 O at 1.99–2.08 Å
Ti ×1 at 0.3016 0.8482 0.5508; neighbours 6 O at 1.83–2.05 Å
Mn ×1 at 0.0134 0.9919 0.9818; neighbours 6 O at 2.17–2.38 Å
Mn ×1 at 0.2519 0.3716 0.1180; neighbours 6 O at 2.07–2.26 Å
Mn ×1 at 0.9865 0.5078 0.5161; neighbours 6 O at 2.10–2.27 Å
Mn ×1 at 0.7384 0.1239 0.3946; neighbours 6 O at 1.89–2.28 Å
Mn ×1 at 0.7010 0.6485 0.9409; neighbours 6 O at 1.87–2.27 Å
P ×1 at 0.7886 0.7494 0.2410; neighbours 4 O at 1.51–1.55 Å
P ×1 at 0.1994 0.0423 0.2536; neighbours 4 O at 1.49–1.57 Å
P ×1 at 0.4990 0.4615 0.2581; neighbours 4 O at 1.51–1.55 Å
P ×1 at 0.4994 0.5538 0.7555; neighbours 4 O at 1.52–1.54 Å
P ×1 at 0.8003 0.9504 0.7510; neighbours 4 O at 1.52–1.55 Å
P ×1 at 0.2163 0.2435 0.7336; neighbours 4 O at 1.51–1.56 Å
O ×1 at 0.4151 0.9104 0.0775; neighbours 1 P at 1.49 Å, 1 Mn at 2.06 Å
O ×1 at 0.5927 0.5121 0.0798; neighbours 1 P at 1.51 Å, 1 Mn at 1.89 Å
O ×1 at 0.8190 0.6596 0.0711; neighbours 1 P at 1.51 Å, 1 Mn at 1.87 Å
O ×1 at 0.8358 0.9015 0.1988; neighbours 1 P at 1.53 Å, 2 Mn at 2.09–2.17 Å
O ×1 at 0.5512 0.8433 0.4107; neighbours 1 P at 1.55 Å, 1 Ti at 1.84 Å
O ×1 at 0.9308 0.6066 0.2993; neighbours 1 P at 1.52 Å, 2 Mn at 2.11–2.20 Å
O ×1 at 0.0272 0.0511 0.2259; neighbours 1 P at 1.57 Å, 2 Mn at 1.89–2.25 Å
O ×1 at 0.1421 0.2398 0.3074; neighbours 1 P at 1.52 Å, 2 Mn at 2.07–2.26 Å
O ×1 at 0.6216 0.3876 0.5883; neighbours 1 P at 1.53 Å, 1 Mg at 2.00 Å, 1 Mn at 2.28 Å
O ×1 at 0.3046 0.4578 0.3044; neighbours 1 P at 1.52 Å, 2 Mn at 2.11–2.21 Å
O ×1 at 0.3354 0.7436 0.7531; neighbours 1 P at 1.54 Å, 1 Ti at 2.02 Å, 1 Mn at 2.24 Å
O ×1 at 0.7965 0.0053 0.5792; neighbours 1 P at 1.55 Å, 1 Mn at 2.00 Å, 1 Mg at 2.07 Å
O ×1 at 0.1811 0.9674 0.4224; neighbours 1 P at 1.54 Å, 1 Ti at 1.83 Å
O ×1 at 0.6867 0.2645 0.2283; neighbours 1 P at 1.55 Å, 2 Mn at 1.93–2.38 Å
O ×1 at 0.6688 0.5745 0.7536; neighbours 1 P at 1.54 Å, 2 Mn at 1.94–2.21 Å
O ×1 at 0.4203 0.6063 0.4258; neighbours 1 P at 1.54 Å, 1 Ti at 1.85 Å
O ×1 at 0.8179 0.7642 0.7485; neighbours 1 P at 1.53 Å, 2 Mn at 2.00–2.27 Å
O ×1 at 0.9933 0.9223 0.7502; neighbours 1 P at 1.54 Å, 1 Ti at 2.05 Å, 1 Mn at 2.21 Å
O ×1 at 0.0424 0.4054 0.7190; neighbours 1 P at 1.51 Å, 2 Mn at 2.10–2.27 Å
O ×1 at 0.4430 0.1928 0.5675; neighbours 1 P at 1.56 Å, 1 Mn at 1.94 Å, 1 Mg at 2.08 Å
O ×1 at 0.1890 0.0784 0.7396; neighbours 1 P at 1.54 Å, 1 Ti at 2.05 Å, 1 Mn at 2.26 Å
O ×1 at 0.2142 0.2884 0.9051; neighbours 1 P at 1.53 Å, 1 Mg at 1.99 Å, 1 Mn at 2.21 Å
O ×1 at 0.3732 0.5064 0.9255; neighbours 1 P at 1.52 Å, 1 Mg at 2.04 Å, 1 Mn at 2.13 Å
O ×1 at 0.5935 0.1189 0.9167; neighbours 1 P at 1.52 Å, 1 Mg at 2.00 Å, 1 Mn at 2.26 Å
Volume 455.8 Å³ per formula unit, formation energy −8938 kJ/mol

MgPb2MnWO6
Space group Cm (No. 8), 22 atoms in the conventional cell
Cell: a = 10.378 Å, b = 6.161 Å, c = 6.843 Å, β = 119.99 °
Mg ×2 at 0.5992 0.5000 0.2850; neighbours 3 O at 1.90 Å
Mn ×2 at 0.0118 0.5000 0.5302; neighbours 6 O at 2.11–2.26 Å
Pb ×2 at 0.8341 0.5000 0.0225; neighbours 3 O at 2.14–2.31 Å
Pb ×2 at 0.1989 0.5000 0.2374; neighbours 2 O at 2.30 Å
W ×2 at 0.4079 0.5000 0.7383; neighbours 3 O at 1.77 Å
O ×4 at 0.0308 0.7122 0.2768; neighbours 1 Mg at 1.90 Å, 1 Mn at 2.26 Å, 2 Pb at 2.30 Å
O ×2 at 0.2506 0.5000 0.7750; neighbours 1 W at 1.77 Å, 1 Mn at 2.19 Å
O ×4 at 0.9915 0.7519 0.7312; neighbours 1 W at 1.77 Å, 1 Mn at 2.15 Å
O ×2 at 0.7831 0.5000 0.2888; neighbours 1 Mg at 1.90 Å, 1 Mn at 2.11 Å, 1 Pb at 2.14 Å
Volume 189.5 Å³ per formula unit, formation energy −1751 kJ/mol